## Polymorphs of MgCo2Si (calculated, ±0.6 kcal/mol)

a) Fm-3m, 46.2 Å³ per formula unit, relative energy 0.0 kcal/mol; a = 5.694 Å
   Mg (0.000, 0.500, 0.000): 8 Co at 2.47 Å, 6 Si at 2.85 Å
   Co (0.250, 0.250, 0.750): 4 Si at 2.47 Å, 4 Mg at 2.47 Å, 6 Co at 2.85 Å
   Si (0.500, 0.500, 0.000): 8 Co at 2.47 Å, 6 Mg at 2.85 Å
b) Imm2, 49.4 Å³ per formula unit, relative energy 21.0 kcal/mol; a = 2.773 Å, b = 7.565 Å, c = 4.712 Å
   Mg (0.500, 0.000, 0.314): 8 Co at 2.44–3.49 Å, 4 Si at 2.65–2.82 Å, 2 Mg at 2.77 Å
   Co (0.000, 0.732, 0.175): 3 Si at 2.36–2.58 Å, 4 Mg at 2.44–3.49 Å, 6 Co at 2.75–2.77 Å
   Si (0.000, 0.000, 0.836): 6 Co at 2.36–2.58 Å, 4 Mg at 2.65–2.82 Å


## Polymorphs of MgCo2Si4O12 (±7 meV/atom)

A) P1, 198.2 Å³ per formula unit, energy above the lowest 0 meV/atom; a = 5.219 Å, b = 6.380 Å, c = 6.396 Å, α = 83.2 °, β = 74.8 °, γ = 75.0 °
   Mg: 6 O at 2.09–2.22 Å
   Co: 6 O at 1.81–2.19 Å
   Si: 4 O at 1.57–1.65 Å
   O: 1 to 2 Si at 1.57–1.65 Å, 0 to 1 Mg at 2.09–2.22 Å, 0 to 2 Co at 1.81–2.19 Å
B) P1, 203.6 Å³ per formula unit, energy above the lowest 11 meV/atom; a = 5.275 Å, b = 6.413 Å, c = 6.462 Å, α = 83.1 °, β = 74.8 °, γ = 75.1 °
   Mg: 6 O at 2.07–2.29 Å
   Co: 6 O at 1.80–2.19 Å
   Si: 4 O at 1.58–1.65 Å
   O: 1 to 2 Si at 1.58–1.65 Å, 0 to 1 Mg at 2.07–2.29 Å, 0 to 2 Co at 1.80–2.19 Å
C) C2, 237.7 Å³ per formula unit, energy above the lowest 84 meV/atom; a = 9.801 Å, b = 10.787 Å, c = 4.842 Å, β = 111.8 °
   Mg: 4 O at 1.85–2.01 Å
   Co: 4 O at 1.77–2.01 Å
   Si: 4 O at 1.54–1.70 Å
   O: 1 to 2 Si at 1.54–1.70 Å, 0 to 2 Co at 1.77–2.01 Å, 0 to 1 Mg at 1.85–2.01 Å


## Polymorphs of MgCo2V2O8

a) C2/m, 141.9 Å³ per formula unit, energy above the lowest 0 meV/atom
   Mg: 6 O at 2.03–2.11 Å
   V: 4 O at 1.70–1.82 Å
   Co: 6 O at 2.04–2.12 Å
   O: 1 V at 1.70–1.82 Å, 0 to 1 Mg at 2.03–2.11 Å, 1 to 2 Co at 2.04–2.12 Å
b) P1, 186.3 Å³ per formula unit, energy above the lowest 126 meV/atom
   Mg: 5 O at 1.92–2.12 Å
   V: 4 O at 1.65–1.77 Å, 0 to 1 Co at 2.70 Å
   Co: 4 to 5 O at 1.92–2.19 Å, 0 to 1 V at 2.70 Å
   O: 1 V at 1.65–1.77 Å, 0 to 1 Mg at 1.92–2.12 Å, 0 to 2 Co at 1.92–2.19 Å
c) Pm, 152.5 Å³ per formula unit, energy above the lowest 65 meV/atom
   Mg: 6 O at 1.94–2.49 Å
   V: 4 O at 1.66–1.80 Å
   Co: 6 O at 2.04–2.17 Å
   O: 1 V at 1.66–1.80 Å, 1 to 2 Co at 2.04–2.17 Å, 0 to 1 Mg at 1.94–2.49 Å